Crystal structures of CoNiGe (computed, ±7 meV/atom)

1) P6_3/mmc, 34.7 Å³ per formula unit, energy above the lowest 5 meV/atom; a = 3.996 Å, c = 5.019 Å
   Co (0.667, 0.333, 0.250): 5 Ge at 2.31–2.51 Å, 6 Ni at 2.63 Å, 6 Co at 3.41 Å
   Ni (0.000, 0.000, 0.000): 2 Ni at 2.51 Å, 6 Co at 2.63 Å, 6 Ge at 2.63 Å
   Ge (0.667, 0.333, 0.750): 5 Co at 2.31–2.51 Å, 6 Ni at 2.63 Å
2) P6_3/mmc, 34.7 Å³ per formula unit, energy above the lowest 0 meV/atom; a = 3.979 Å, c = 5.063 Å
   Co (0.000, 0.000, 0.000): 2 Co at 2.53 Å, 6 Ni at 2.62 Å, 6 Ge at 2.62 Å
   Ni (0.667, 0.333, 0.250): 5 Ge at 2.30–2.53 Å, 6 Co at 2.62 Å
   Ge (0.667, 0.333, 0.750): 5 Ni at 2.30–2.53 Å, 6 Co at 2.62 Å